## Relaxed crystal structures (calculated, ±1.2 kcal/mol per atom)

CaNiSbP2O9
Space group Pnma (No. 62), 56 atoms in the conventional cell
Cell: a = 14.568 Å, b = 6.558 Å, c = 7.124 Å
Ca ×4 at 0.2932 0.7500 0.3930
Ni ×4 at 0.5000 0.5000 0.5000
Sb ×4 at 0.3808 0.7500 0.8613
P ×4 at 0.4251 0.2500 0.8678
P ×4 at 0.1828 0.7500 0.8919
O ×8 at 0.8741 0.0562 0.1171
O ×4 at 0.9829 0.2500 0.8094
O ×4 at 0.4324 0.7500 0.6160
O ×4 at 0.2529 0.7500 0.7230
O ×8 at 0.8578 0.4331 0.6279
O ×4 at 0.7492 0.7500 0.4379
O ×4 at 0.0184 0.7500 0.5470
Volume 170.2 Å³ per formula unit, formation energy -742 kcal/mol

Pr5Ge3C
Space group P6_3/mcm (No. 193), 18 atoms in the conventional cell
Cell: a = 8.788 Å, c = 6.684 Å
Pr ×4 at 0.3333 0.6667 0.5000
Pr ×6 at 0.7767 0.0000 0.2500
Ge ×6 at 0.4116 0.0000 0.2500
C ×2 at 0.0000 0.0000 0.5000
Volume 223.5 Å³ per formula unit, formation energy -154 kcal/mol

MgSnAs2
Space group I-42d (No. 122), 16 atoms in the conventional cell
Cell: a = 6.050 Å, c = 11.824 Å
Mg ×4 at 0.0000 0.5000 0.7500
Sn ×4 at 0.5000 0.5000 0.5000
As ×8 at 0.2500 0.2507 0.3750
Volume 108.2 Å³ per formula unit, formation energy -37 kcal/mol
Same arrangement of atoms: CuAlSe2, ZnSnP2, AgFeS2, CuInTe2

MoMnCo21B6
Space group F-43m (No. 216), 116 atoms in the conventional cell
Cell: a = 10.428 Å
Mn ×4 at 0.0000 0.0000 0.0000
Co ×48 at 0.9197 0.9197 0.7502
Co ×16 at 0.6317 0.6317 0.3683
Co ×16 at 0.8673 0.8673 0.1327
Co ×4 at 0.2500 0.7500 0.2500
B ×24 at 0.7500 0.7500 0.4745
Mo ×4 at 0.5000 0.5000 0.5000
Volume 283.5 Å³ per formula unit, formation energy -113 kcal/mol

Cu3Ta7O19
Space group P6_3/m (No. 176), 58 atoms in the conventional cell
Cell: a = 6.207 Å, c = 20.158 Å
Ta ×12 at 0.0321 0.3356 0.8434
Ta ×2 at 0.0000 0.0000 0.0000
Cu ×6 at 0.0000 0.5000 0.0000
O ×6 at 0.9226 0.6334 0.2500
O ×4 at 0.0000 0.0000 0.8360
O ×12 at 0.9177 0.5834 0.8459
O ×12 at 0.0294 0.2754 0.5567
O ×4 at 0.3333 0.6667 0.6365
Volume 336.3 Å³ per formula unit, formation energy -1796 kcal/mol
Same arrangement of atoms: Li3Ta7O19

Rb2KRhF6
Space group Fm-3m (No. 225), 40 atoms in the conventional cell
Cell: a = 8.836 Å
K ×4 at 0.5000 0.0000 0.5000
Rb ×8 at 0.2500 0.7500 0.7500
Rh ×4 at 0.5000 0.5000 0.5000
F ×24 at 0.2222 0.0000 0.5000
Volume 172.5 Å³ per formula unit, formation energy -595 kcal/mol
Same arrangement of atoms: Ca2TiSiO6, Sr2CaMnO6, Ba2PrPtO6, Cs2ScAuCl6

LiCoAlO3
Space group P-1 (No. 2), 12 atoms in the conventional cell
Cell: a = 5.225 Å, b = 5.365 Å, c = 5.396 Å, α = 65.05 °, β = 65.83 °, γ = 65.90 °
Li ×2 at 0.0791 0.4262 0.2554
Al ×2 at 0.7541 0.0828 0.9155
Co ×2 at 0.4174 0.7435 0.5841
O ×2 at 0.7488 0.3907 0.6089
O ×2 at 0.4278 0.0750 0.2181
O ×2 at 0.0785 0.7835 0.9230
Volume 60.0 Å³ per formula unit, formation energy -335 kcal/mol

Li2Co3FeO8
Space group R-3m (No. 166), 42 atoms in the conventional cell
Cell: a = 5.643 Å, c = 13.711 Å
Li ×6 at 0.3333 0.6667 0.7936
Fe ×3 at 0.3333 0.6667 0.1667
Co ×9 at 0.1667 0.3333 0.3333
O ×6 at 0.3333 0.6667 0.4029
O ×18 at 0.1845 0.8155 0.0804
Volume 126.0 Å³ per formula unit, formation energy -498 kcal/mol
Same arrangement of atoms: Mg2LuMn3S8, Mg2Sc3VS8, Mg2La3MoS8, Li2CrTi3O8


C11H33Ge2Si3
Space group P-1 (No. 2), 98 atoms in the conventional cell
Cell: a = 9.010 Å, b = 9.032 Å, c = 13.536 Å, α = 92.16 °, β = 102.88 °, γ = 114.28 °
Si ×2 at 0.3805 0.9274 0.6881; neighbours 3 C at 1.88 Å, 1 Ge at 2.37 Å
Si ×2 at 0.2697 0.5482 0.8310; neighbours 3 C at 1.87 Å, 1 Ge at 2.38 Å
Si ×2 at 0.0143 0.7996 0.8186; neighbours 3 C at 1.88 Å, 1 Ge at 2.38 Å
Ge ×2 at 0.1574 0.7007 0.7246; neighbours 3 Si at 2.37 Å, 1 Ge at 2.44 Å
Ge ×2 at 0.9472 0.5247 0.5714; neighbours 2 C at 1.97 Å, 2 Ge at 2.44 Å
H ×2 at 0.6284 0.9577 0.6241; neighbours 1 C at 1.09 Å
H ×2 at 0.5872 0.8091 0.7077; neighbours 1 C at 1.09 Å
H ×2 at 0.4633 0.7586 0.5800; neighbours 1 C at 1.09 Å
H ×2 at 0.2163 0.9464 0.5175; neighbours 1 C at 1.09 Å
H ×2 at 0.2102 0.0725 0.6177; neighbours 1 C at 1.09 Å
H ×2 at 0.3916 0.1361 0.5713; neighbours 1 C at 1.09 Å
H ×2 at 0.6020 0.1904 0.7897; neighbours 1 C at 1.09 Å
H ×2 at 0.4214 0.1222 0.8373; neighbours 1 C at 1.09 Å
H ×2 at 0.5631 0.0318 0.8668; neighbours 1 C at 1.09 Å
H ×2 at 0.5582 0.7745 0.8991; neighbours 1 C at 1.09 Å
H ×2 at 0.4273 0.7737 0.9787; neighbours 1 C at 1.09 Å
H ×2 at 0.5126 0.6288 0.9845; neighbours 1 C at 1.09 Å
H ×2 at 0.1615 0.3375 0.9418; neighbours 1 C at 1.09 Å
H ×2 at 0.0789 0.4833 0.9465; neighbours 1 C at 1.09 Å
H ×2 at 0.9945 0.3271 0.8400; neighbours 1 C at 1.09 Å
H ×2 at 0.2275 0.3285 0.6969; neighbours 1 C at 1.09 Å
H ×2 at 0.4277 0.4945 0.7162; neighbours 1 C at 1.09 Å
H ×2 at 0.3929 0.3543 0.8051; neighbours 1 C at 1.09 Å
H ×2 at 0.7237 0.5784 0.7435; neighbours 1 C at 1.09 Å
H ×2 at 0.8250 0.5285 0.8556; neighbours 1 C at 1.09 Å
H ×2 at 0.7416 0.6726 0.8650; neighbours 1 C at 1.09 Å
H ×2 at 0.1652 0.7845 0.9940; neighbours 1 C at 1.09 Å
H ×2 at 0.2687 0.9789 0.9574; neighbours 1 C at 1.09 Å
H ×2 at 0.0823 0.9299 0.9975; neighbours 1 C at 1.09 Å
H ×2 at 0.9043 0.0111 0.8006; neighbours 1 C at 1.09 Å
H ×2 at 0.0985 0.0778 0.7682; neighbours 1 C at 1.09 Å
H ×2 at 0.9110 0.9361 0.6799; neighbours 1 C at 1.09 Å
H ×2 at 0.7356 0.6398 0.5868; neighbours 1 C at 1.09 Å
H ×2 at 0.8502 0.7382 0.4995; neighbours 1 C at 1.09 Å
H ×2 at 0.6840 0.5385 0.4609; neighbours 1 C at 1.09 Å
H ×2 at 0.7103 0.2354 0.5582; neighbours 1 C at 1.09 Å
H ×2 at 0.9004 0.2531 0.6419; neighbours 1 C at 1.09 Å
H ×2 at 0.7800 0.3433 0.6839; neighbours 1 C at 1.09 Å
C ×2 at 0.5279 0.8564 0.6453; neighbours 3 H at 1.09 Å, 1 Si at 1.88 Å
C ×2 at 0.2916 0.0295 0.5888; neighbours 3 H at 1.09 Å, 1 Si at 1.88 Å
C ×2 at 0.5031 0.0819 0.8068; neighbours 3 H at 1.09 Å, 1 Si at 1.88 Å
C ×2 at 0.4596 0.6952 0.9328; neighbours 3 H at 1.09 Å, 1 Si at 1.88 Å
C ×2 at 0.1108 0.4112 0.8955; neighbours 3 H at 1.09 Å, 1 Si at 1.88 Å
C ×2 at 0.3352 0.4192 0.7551; neighbours 3 H at 1.09 Å, 1 Si at 1.87 Å
C ×2 at 0.8069 0.6289 0.8205; neighbours 3 H at 1.09 Å, 1 Si at 1.88 Å
C ×2 at 0.1453 0.8806 0.9544; neighbours 3 H at 1.09 Å, 1 Si at 1.88 Å
C ×2 at 0.9782 0.9718 0.7610; neighbours 3 H at 1.09 Å, 1 Si at 1.88 Å
C ×2 at 0.7876 0.6202 0.5247; neighbours 3 H at 1.09 Å, 1 Ge at 1.97 Å
C ×2 at 0.8211 0.3166 0.6182; neighbours 3 H at 1.09 Å, 1 Ge at 1.97 Å
Volume 484.2 Å³ per formula unit, formation energy -215 kcal/mol

Sn2S3O12
Space group P2_1/c (No. 14), 68 atoms in the conventional cell
Cell: a = 8.993 Å, b = 8.555 Å, c = 14.595 Å, β = 122.72 °
Sn ×4 at 0.1283 0.9868 0.8830; neighbours 6 O at 2.30–2.75 Å
Sn ×4 at 0.6563 0.5017 0.8987; neighbours 6 O at 2.00–2.05 Å
S ×4 at 0.4725 0.2513 0.9814; neighbours 4 O at 1.44–1.51 Å
S ×4 at 0.9738 0.6110 0.8621; neighbours 4 O at 1.45–1.50 Å
S ×4 at 0.6991 0.1544 0.8152; neighbours 4 O at 1.43–1.51 Å
O ×4 at 0.1564 0.5928 0.9572; neighbours 1 S at 1.48 Å, 1 Sn at 2.02 Å
O ×4 at 0.7765 0.0997 0.9253; neighbours 1 S at 1.44 Å, 1 Sn at 2.55 Å
O ×4 at 0.4798 0.3890 0.9195; neighbours 1 S at 1.51 Å, 1 Sn at 2.02 Å
O ×4 at 0.3548 0.7929 0.9284; neighbours 1 S at 1.44 Å, 1 Sn at 2.42 Å
O ×4 at 0.3788 0.1267 0.9046; neighbours 1 S at 1.44 Å, 1 Sn at 2.42 Å
O ×4 at 0.6400 0.6935 0.9769; neighbours 1 S at 1.51 Å, 1 Sn at 2.05 Å
O ×4 at 0.7947 0.1133 0.7658; neighbours 1 S at 1.43 Å, 1 Sn at 2.75 Å
O ×4 at 0.8576 0.6218 0.9062; neighbours 1 S at 1.50 Å, 1 Sn at 2.03 Å
O ×4 at 0.9626 0.7574 0.8087; neighbours 1 S at 1.45 Å, 1 Sn at 2.35 Å
O ×4 at 0.6760 0.3293 0.8117; neighbours 1 S at 1.51 Å, 1 Sn at 2.02 Å
O ×4 at 0.5120 0.0926 0.7482; neighbours 1 S at 1.51 Å, 1 Sn at 2.00 Å
O ×4 at 0.9266 0.4773 0.7903; neighbours 1 S at 1.45 Å, 1 Sn at 2.30 Å
Volume 236.2 Å³ per formula unit, formation energy -609 kcal/mol

Ru2AlGa
Space group C2/m (No. 12), 8 atoms in the conventional cell
Cell: a = 8.103 Å, b = 2.848 Å, c = 4.930 Å, β = 101.74 °
Al ×2 at 0.0000 0.0000 0.5000; neighbours 6 Ru at 2.56–2.58 Å, 4 Ga at 2.85 Å, 2 Al at 2.85 Å
Ga ×2 at 0.5000 0.0000 0.0000; neighbours 6 Ru at 2.57–2.59 Å, 4 Al at 2.85 Å, 2 Ga at 2.85 Å
Ru ×4 at 0.2479 0.5000 0.7465; neighbours 3 Al at 2.56–2.58 Å, 3 Ga at 2.57–2.59 Å, 6 Ru at 2.82–2.87 Å
Volume 55.7 Å³ per formula unit, formation energy -24 kcal/mol